# Relaxed crystal structures (computed, ±0.05 eV/atom)

### Na7Sc2Nb2Si5PO24
Space group P1 (No. 1), 123 atoms in the conventional cell
Cell: a = 9.015 Å, b = 9.015 Å, c = 21.759 Å, α = 90.15 °, β = 90.04 °, γ = 119.95 °
Na: neighbours 6 to 8 O at 2.32–3.04 Å
Sc: neighbours 6 O at 1.96–2.19 Å
Nb: neighbours 6 O at 1.86–2.19 Å
Si: neighbours 4 O at 1.57–1.71 Å
P: neighbours 4 O at 1.50–1.59 Å
O: neighbours 0 to 1 Si at 1.57–1.71 Å, 0 to 1 Sc at 1.96–2.19 Å, 1 to 3 Na at 2.32–3.04 Å, 0 to 1 Nb at 1.86–2.19 Å, 0 to 1 P at 1.50–1.59 Å
Volume 510.8 Å³ per formula unit, formation energy -2.934 eV/atom

---

### MoH2O4
Space group P1 (No. 1), 14 atoms in the conventional cell
Cell: a = 3.752 Å, b = 6.293 Å, c = 7.417 Å, α = 65.43 °, β = 81.51 °, γ = 73.79 °
Mo ×1; neighbours 6 O at 1.69–2.31 Å
Mo ×1; neighbours 6 O at 1.68–2.35 Å
H ×1; neighbours 1 O at 0.97 Å
H ×1; neighbours 1 O at 0.97 Å
H ×1; neighbours 1 O at 0.97 Å
H ×1; neighbours 1 O at 0.98 Å
O ×1; neighbours 1 Mo at 1.69 Å
O ×1; neighbours 1 Mo at 1.68 Å
O ×1; neighbours 3 Mo at 1.83–2.30 Å
O ×1; neighbours 3 Mo at 1.95–2.35 Å
O ×1; neighbours 1 Mo at 1.70 Å
O ×1; neighbours 1 H at 0.97 Å, 1 Mo at 1.88 Å
O ×1; neighbours 2 H at 0.97 Å, 1 Mo at 2.31 Å
O ×1; neighbours 1 H at 0.98 Å, 1 Mo at 1.89 Å
Volume 76.4 Å³ per formula unit, formation energy -1.533 eV/atom

---

### NpMo6Se8
Space group R-3 (No. 148), 45 atoms in the conventional cell
Cell: a = 9.352 Å, c = 11.892 Å
Np ×3; neighbours 8 Se at 2.85–3.05 Å
Mo ×18; neighbours 5 Se at 2.51–2.72 Å, 4 Mo at 2.67–2.72 Å
Se ×6; neighbours 3 Mo at 2.51 Å, 1 Np at 2.85 Å
Se ×18; neighbours 4 Mo at 2.56–2.72 Å, 1 Np at 3.05 Å
Volume 300.3 Å³ per formula unit, formation energy -0.788 eV/atom
Same arrangement of atoms: PbMo6Se8, LaMo6Se8, CeMo6S8, SnMo6S8

---

### MgFe4O4F4
Space group Pm (No. 6), 13 atoms in the conventional cell
Cell: a = 6.609 Å, b = 3.022 Å, c = 7.652 Å, β = 91.92 °
Mg ×1; neighbours 4 F at 1.93–2.02 Å, 2 O at 2.10 Å
Fe ×1; neighbours 3 O at 1.85–1.91 Å, 3 F at 2.12–2.20 Å
Fe ×1; neighbours 3 O at 1.89–2.01 Å, 3 F at 2.05–2.11 Å
Fe ×1; neighbours 3 O at 1.87–1.89 Å
Fe ×1; neighbours 3 O at 1.92–2.16 Å, 2 F at 2.14 Å
O ×1; neighbours 3 Fe at 1.89 Å
O ×1; neighbours 3 Fe at 1.85 Å
O ×1; neighbours 3 Fe at 2.01–2.16 Å, 2 Mg at 2.10 Å
O ×1; neighbours 3 Fe at 1.91 Å
F ×1; neighbours 1 Mg at 1.93 Å, 2 Fe at 2.12 Å
F ×1; neighbours 2 Mg at 2.02 Å, 1 Fe at 2.20 Å
F ×1; neighbours 3 Fe at 2.05–2.14 Å
F ×1; neighbours 1 Mg at 1.95 Å, 2 Fe at 2.11 Å
Volume 152.7 Å³ per formula unit, formation energy -2.162 eV/atom

---

### CaC7N10
Space group Pc (No. 7), 36 atoms in the conventional cell
Cell: a = 5.780 Å, b = 5.617 Å, c = 8.017 Å, β = 106.26 °
Ca ×2; neighbours 13 N at 2.48–3.09 Å
C ×2; neighbours 4 N at 1.41–1.51 Å
C ×2; neighbours 4 N at 1.41–1.50 Å
C ×2; neighbours 4 N at 1.41–1.52 Å
C ×2; neighbours 4 N at 1.44–1.46 Å
C ×2; neighbours 4 N at 1.39–1.55 Å
C ×2; neighbours 4 N at 1.43–1.46 Å
C ×2; neighbours 4 N at 1.43–1.47 Å
N ×2; neighbours 2 C at 1.39–1.41 Å, 2 Ca at 2.52–2.63 Å
N ×2; neighbours 3 C at 1.45–1.50 Å, 1 Ca at 2.67 Å
N ×2; neighbours 3 C at 1.43–1.51 Å, 1 Ca at 2.56 Å
N ×2; neighbours 2 C at 1.41 Å, 2 Ca at 2.48–2.60 Å
N ×2; neighbours 3 C at 1.43–1.47 Å, 1 Ca at 2.81 Å
N ×2; neighbours 3 C at 1.45 Å, 2 Ca at 2.69–3.09 Å
N ×2; neighbours 3 C at 1.44–1.55 Å, 2 Ca at 2.72–3.00 Å
N ×2; neighbours 3 C at 1.46–1.52 Å, 1 Ca at 2.67 Å
N ×2; neighbours 3 C at 1.45–1.49 Å, 1 Ca at 2.72 Å
N ×2; neighbours 3 C at 1.43 Å
Volume 124.9 Å³ per formula unit, formation energy 0.314 eV/atom

---

### KCaH6P3O12
Space group P2_1/c (No. 14), 92 atoms in the conventional cell
Cell: a = 7.208 Å, b = 11.730 Å, c = 12.691 Å, β = 110.41 °
K ×4; neighbours 11 O at 2.69–3.45 Å
Ca ×4; neighbours 8 O at 2.38–2.62 Å
P ×4; neighbours 4 O at 1.48–1.61 Å
P ×4; neighbours 4 O at 1.48–1.61 Å
P ×4; neighbours 4 O at 1.48–1.62 Å
H ×4; neighbours 1 O at 0.97 Å
H ×4; neighbours 1 O at 0.97 Å
H ×4; neighbours 1 O at 0.97 Å
H ×4; neighbours 1 O at 0.97 Å
H ×4; neighbours 1 O at 0.97 Å
H ×4; neighbours 1 O at 0.97 Å
O ×4; neighbours 1 P at 1.49 Å, 1 Ca at 2.41 Å
O ×4; neighbours 1 P at 1.48 Å, 1 Ca at 2.41 Å, 2 K at 2.69–3.04 Å
O ×4; neighbours 2 P at 1.61 Å, 1 K at 2.90 Å
O ×4; neighbours 1 P at 1.48 Å, 1 Ca at 2.43 Å
O ×4; neighbours 1 P at 1.48 Å, 1 Ca at 2.38 Å, 2 K at 2.83–3.03 Å
O ×4; neighbours 2 P at 1.59–1.61 Å, 1 K at 3.45 Å
O ×4; neighbours 1 P at 1.48 Å, 1 Ca at 2.42 Å, 1 K at 3.01 Å
O ×4; neighbours 1 P at 1.48 Å, 1 Ca at 2.45 Å, 1 K at 2.88 Å
O ×4; neighbours 2 P at 1.59–1.62 Å, 1 K at 3.37 Å
O ×4; neighbours 2 H at 0.97 Å, 1 Ca at 2.62 Å, 1 K at 2.79 Å
O ×4; neighbours 2 H at 0.97 Å, 1 Ca at 2.61 Å, 1 K at 2.73 Å
O ×4; neighbours 2 H at 0.97 Å
Volume 251.4 Å³ per formula unit, formation energy -2.119 eV/atom

---

### Na4Mg3P4O15
Space group Pna2_1 (No. 33), 104 atoms in the conventional cell
Cell: a = 17.887 Å, b = 10.440 Å, c = 6.488 Å
Na ×4; neighbours 7 O at 2.30–3.03 Å
Na ×4; neighbours 7 O at 2.38–2.56 Å
Na ×4; neighbours 6 O at 2.29–2.51 Å
Na ×4; neighbours 7 O at 2.34–2.96 Å
Mg ×4; neighbours 6 O at 2.05–2.16 Å
Mg ×4; neighbours 5 O at 2.01–2.09 Å
Mg ×4; neighbours 6 O at 2.02–2.21 Å
P ×4; neighbours 4 O at 1.53–1.56 Å
P ×4; neighbours 4 O at 1.51–1.55 Å
P ×4; neighbours 4 O at 1.50–1.62 Å
P ×4; neighbours 4 O at 1.50–1.64 Å
O ×4; neighbours 1 P at 1.52 Å, 1 Mg at 2.06 Å, 3 Na at 2.34–2.82 Å
O ×4; neighbours 1 P at 1.55 Å, 2 Mg at 2.03–2.16 Å, 1 Na at 2.56 Å
O ×4; neighbours 1 P at 1.51 Å, 1 Mg at 2.05 Å, 2 Na at 2.39–2.77 Å
O ×4; neighbours 1 P at 1.53 Å, 1 Mg at 2.08 Å, 2 Na at 2.34–2.38 Å
O ×4; neighbours 1 P at 1.51 Å, 1 Mg at 2.02 Å, 2 Na at 2.39–2.43 Å
O ×4; neighbours 1 P at 1.55 Å, 2 Mg at 2.02–2.10 Å, 2 Na at 2.53–3.03 Å
O ×4; neighbours 1 P at 1.53 Å, 1 Mg at 2.06 Å, 2 Na at 2.32–2.55 Å
O ×4; neighbours 1 P at 1.53 Å, 1 Mg at 2.05 Å, 2 Na at 2.47–2.66 Å
O ×4; neighbours 1 P at 1.55 Å, 2 Mg at 2.01–2.12 Å, 1 Na at 2.39 Å
O ×4; neighbours 1 P at 1.56 Å, 2 Mg at 2.06–2.21 Å, 1 Na at 2.40 Å
O ×4; neighbours 1 P at 1.50 Å, 1 Mg at 2.09 Å, 1 Na at 2.33 Å
O ×4; neighbours 2 P at 1.62–1.64 Å, 2 Na at 2.59–2.96 Å
O ×4; neighbours 1 P at 1.51 Å, 1 Mg at 2.05 Å, 1 Na at 2.54 Å
O ×4; neighbours 1 P at 1.50 Å, 3 Na at 2.30–2.43 Å
O ×4; neighbours 1 P at 1.52 Å, 1 Mg at 2.11 Å, 2 Na at 2.29 Å
Volume 302.9 Å³ per formula unit, formation energy -2.793 eV/atom

---

### LaB2O4F
Space group Pbca (No. 61), 64 atoms in the conventional cell
Cell: a = 7.292 Å, b = 8.201 Å, c = 12.615 Å
La ×8; neighbours 3 F at 2.38–2.60 Å, 7 O at 2.42–2.99 Å
B ×8; neighbours 3 O at 1.33–1.40 Å
B ×8; neighbours 3 O at 1.32–1.39 Å
O ×8; neighbours 1 B at 1.33 Å, 3 La at 2.48–2.99 Å
O ×8; neighbours 2 B at 1.39 Å, 1 La at 2.62 Å
O ×8; neighbours 2 B at 1.38 Å, 1 La at 2.78 Å
O ×8; neighbours 1 B at 1.32 Å, 2 La at 2.42–2.51 Å
F ×8; neighbours 3 La at 2.38–2.60 Å
Volume 94.3 Å³ per formula unit, formation energy -3.307 eV/atom